# Relaxed crystal structures (calculated, ±0.03 eV per atom)

### Pb2NO5
Space group P2_1/c (No. 14), 64 atoms in the conventional cell
Cell: a = 5.742 Å, b = 11.552 Å, c = 14.617 Å, β = 99.28 °
Pb ×4 at 0.2740 0.3378 0.8293
Pb ×4 at 0.6959 0.1258 0.1563
Pb ×4 at 0.2292 0.0982 0.6470
Pb ×4 at 0.7850 0.3917 0.2761
N ×4 at 0.0689 0.1231 0.9708
N ×4 at 0.6841 0.3675 0.0102
O ×4 at 0.9945 0.2331 0.7247
O ×4 at 0.5091 0.2716 0.2411
O ×4 at 0.9763 0.4833 0.7576
O ×4 at 0.4728 0.0202 0.2540
O ×4 at 0.2217 0.1097 0.9214
O ×4 at 0.7405 0.4367 0.0773
O ×4 at 0.8473 0.1160 0.9332
O ×4 at 0.5321 0.2921 0.0154
O ×4 at 0.1126 0.1429 0.0543
O ×4 at 0.7792 0.3760 0.9396
Volume 119.6 Å³ per formula unit, formation energy -6.00 eV per formula unit

---

### PbN2O6
Space group Pa-3 (No. 205), 36 atoms in the conventional cell
Cell: a = 7.767 Å
Pb ×4 at 0.5000 0.0000 0.0000
N ×8 at 0.8445 0.8445 0.8445
O ×24 at 0.2736 0.7839 0.5242
Volume 117.1 Å³ per formula unit, formation energy -4.88 eV per formula unit